# Relaxed crystal structure (calculated, ±0.03 eV/atom)

### CeLu3S6
Space group P2_1/m (No. 11), 20 atoms in the conventional cell
Cell: a = 10.872 Å, b = 3.908 Å, c = 11.133 Å, β = 108.91 °
Ce ×2; neighbours 8 S at 2.89–3.00 Å
Lu ×2; neighbours 7 S at 2.64–2.85 Å
Lu ×2; neighbours 6 S at 2.61–2.72 Å
Lu ×2; neighbours 6 S at 2.60–2.72 Å
S ×2; neighbours 4 Lu at 2.61–2.84 Å
S ×2; neighbours 3 Lu at 2.60–2.67 Å, 1 Ce at 2.96 Å
S ×2; neighbours 4 Lu at 2.65–2.72 Å
S ×2; neighbours 3 Lu at 2.66–2.72 Å, 2 Ce at 3.00 Å
S ×2; neighbours 3 Lu at 2.71–2.80 Å, 2 Ce at 3.00 Å
S ×2; neighbours 2 Lu at 2.85 Å, 3 Ce at 2.89–2.92 Å
Volume 223.7 Å³ per formula unit, formation energy -2.404 eV/atom